Crystal structures of Mn2SbN3 (calculated, machine-learned potential, ±7 meV/atom)

A) Cmc2_1, 73.9 Å³ per formula unit, relative energy 0 meV/atom
   Mn: 5 N at 1.95–2.14 Å, 1 Sb at 2.94 Å
   Sb: 2 N at 2.09 Å, 2 Mn at 2.94 Å
   N: 2 to 4 Mn at 1.95–2.14 Å, 0 to 2 Sb at 2.09 Å

B) P-1, 77.6 Å³ per formula unit, relative energy 78 meV/atom
   Mn: 4 to 5 N at 1.88–2.23 Å, 2 to 3 Mn at 2.61–2.76 Å
   Sb: 2 to 3 N at 2.08–2.11 Å
   N: 2 to 4 Mn at 1.88–2.23 Å, 0 to 2 Sb at 2.08–2.11 Å

Crystal structures of Mn2SbTe (±3 kJ/mol)

A) P-6m2, 93.2 Å³ per formula unit, energy above the lowest 0.0 kJ/mol; a = 4.100 Å, c = 6.400 Å
   Mn (0.000, 0.000, 0.743): 3 Sb at 2.83 Å, 3 Te at 2.88 Å, 2 Mn at 3.11–3.29 Å
   Sb (0.667, 0.333, 0.500): 6 Mn at 2.83 Å
   Te (0.333, 0.667, 0.000): 6 Mn at 2.88 Å
B) Pmn2_1, 96.5 Å³ per formula unit, energy above the lowest 82.4 kJ/mol; a = 3.883 Å, b = 7.231 Å, c = 6.873 Å
   Mn (0.000, 0.501, 0.829): 3 Sb at 2.88–2.90 Å, 3 Te at 2.90 Å
   Mn (0.500, 0.003, 0.669): 3 Te at 2.88–2.90 Å, 3 Sb at 2.89–2.92 Å
   Sb (0.500, 0.748, 0.998): 6 Mn at 2.88–2.92 Å
   Te (0.500, 0.248, 0.999): 6 Mn at 2.88–2.91 Å

Crystal structures of Mn2TiO4 (±5 kJ/mol)

a) P1, 81.0 Å³ per formula unit, energy above the lowest 26.3 kJ/mol; a = 6.064 Å, b = 6.134 Å, c = 25.216 Å, α = 89.3 °, β = 83.2 °, γ = 60.6 °
   Ti: 4 to 6 O at 1.79–2.29 Å
   Mn: 4 to 6 O at 1.96–2.28 Å
   O: 0 to 3 Ti at 1.79–2.29 Å, 1 to 4 Mn at 1.96–2.28 Å
b) P4_322, 80.8 Å³ per formula unit, energy above the lowest 0.0 kJ/mol; a = 6.149 Å, c = 8.544 Å
   Ti: 6 O at 1.90–2.05 Å
   Mn: 4 to 6 O at 2.05–2.19 Å
   O: 1 to 2 Ti at 1.90–2.05 Å, 2 to 3 Mn at 2.05–2.19 Å

Crystal structures of Mn2VO4

1) P1, 78.8 Å³ per formula unit, relative energy 12.3 kJ/mol; a = 6.040 Å, b = 6.062 Å, c = 25.040 Å, α = 90.0 °, β = 96.9 °, γ = 119.8 °
   Mn: 4 to 6 O at 1.97–2.23 Å
   V: 4 to 6 O at 1.77–2.23 Å
   O: 0 to 3 V at 1.77–2.23 Å, 1 to 4 Mn at 1.97–2.23 Å
2) P1, 78.3 Å³ per formula unit, relative energy 2.1 kJ/mol; a = 6.100 Å, b = 6.110 Å, c = 16.818 Å, α = 89.9 °, β = 89.9 °, γ = 87.8 °
   Mn: 4 to 6 O at 1.93–2.31 Å
   V: 4 to 6 O at 1.72–2.34 Å
   O: 0 to 3 V at 1.72–2.34 Å, 1 to 4 Mn at 1.93–2.31 Å
3) R3m, 78.7 Å³ per formula unit, relative energy 42.6 kJ/mol; a = 6.035 Å, c = 14.972 Å
   Mn: 4 to 6 O at 1.96–2.19 Å
   V: 4 to 6 O at 1.80–2.14 Å
   O: 0 to 2 V at 1.80–2.14 Å, 2 to 4 Mn at 1.96–2.19 Å
4) P1, 78.0 Å³ per formula unit, relative energy 0.0 kJ/mol; a = 6.042 Å, b = 6.052 Å, c = 19.877 Å, α = 90.2 °, β = 97.8 °, γ = 119.6 °
   Mn: 4 to 6 O at 1.93–2.30 Å
   V: 4 to 6 O at 1.77–2.15 Å
   O: 0 to 2 V at 1.77–2.15 Å, 2 to 4 Mn at 1.93–2.30 Å

Crystal structures of Mn3As2 (±0.8 kcal/mol)

a) C2/m, 80.7 Å³ per formula unit, relative energy 0.0 kcal/mol; a = 13.200 Å, b = 3.687 Å, c = 8.945 Å, β = 132.1 °
   Mn: 4 to 6 As at 2.49–2.74 Å, 8 to 10 Mn at 2.76–3.71 Å
   As: 7 to 8 Mn at 2.49–2.74 Å
b) Cmc2_1, 82.1 Å³ per formula unit, relative energy 2.7 kcal/mol; a = 3.732 Å, b = 13.492 Å, c = 13.044 Å
   Mn: 4 to 6 As at 2.47–2.77 Å, 8 to 11 Mn at 2.79–3.74 Å
   As: 7 to 8 Mn at 2.47–2.77 Å

Crystal structures of Mn3B7IO13 (±16 kJ/mol)

1) F-43c, 230.2 Å³ per formula unit, relative energy 7.6 kJ/mol; a = 12.258 Å
   Mn: 4 O at 2.11 Å, 2 I at 3.06 Å
   B: 4 O at 1.43–1.68 Å
   I: 6 Mn at 3.06 Å
   O: 2 to 4 B at 1.43–1.68 Å, 0 to 1 Mn at 2.11 Å
2) Pca2_1, 233.0 Å³ per formula unit, relative energy 0.0 kJ/mol; a = 8.735 Å, b = 8.665 Å, c = 12.313 Å
   Mn: 4 O at 2.07–2.16 Å, 2 I at 2.92–3.24 Å
   B: 3 to 4 O at 1.37–1.56 Å
   I: 6 Mn at 2.92–3.24 Å
   O: 2 to 3 B at 1.37–1.56 Å, 0 to 1 Mn at 2.07–2.16 Å